# Relaxed crystal structures (computed, ±0.7 kcal/mol per atom)

Fe3O5F
Space group Cm (No. 8), 36 atoms in the conventional cell
Cell: a = 6.612 Å, b = 6.281 Å, c = 8.692 Å, β = 90.62 °
Fe ×2 at 0.4917 0.5000 0.3427; neighbours 5 O at 1.85–1.95 Å, 1 F at 2.11 Å
Fe ×2 at 0.4826 0.5000 0.6592; neighbours 5 O at 1.76–1.95 Å, 1 F at 1.98 Å
Fe ×2 at 0.4873 0.5000 0.9982; neighbours 4 O at 1.91–1.93 Å, 2 F at 2.04 Å
Fe ×2 at 0.9887 0.5000 0.5019; neighbours 6 O at 1.86–2.07 Å
Fe ×2 at 0.0247 0.5000 0.1666; neighbours 5 O at 1.94–1.97 Å, 1 F at 2.11 Å
Fe ×2 at 0.0174 0.5000 0.8328; neighbours 5 O at 1.84–1.96 Å, 1 F at 2.15 Å
O ×2 at 0.2986 0.5000 0.5111; neighbours 3 Fe at 1.76–2.05 Å
O ×2 at 0.3129 0.5000 0.8194; neighbours 3 Fe at 1.80–1.96 Å
O ×2 at 0.3180 0.5000 0.1747; neighbours 3 Fe at 1.85–1.94 Å
O ×4 at 0.9977 0.6962 0.3425; neighbours 3 Fe at 1.86–1.97 Å
O ×4 at 0.9943 0.6907 0.6667; neighbours 3 Fe at 1.87–1.95 Å
O ×4 at 0.0100 0.6942 0.9905; neighbours 3 Fe at 1.84–1.96 Å
O ×2 at 0.6756 0.5000 0.5060; neighbours 3 Fe at 1.85–2.07 Å
F ×2 at 0.7059 0.5000 0.1653; neighbours 3 Fe at 2.04–2.11 Å
F ×2 at 0.6925 0.5000 0.8227; neighbours 3 Fe at 1.98–2.15 Å
Volume 90.2 Å³ per formula unit, formation energy -315 kcal/mol

FeOF
Space group Pm (No. 6), 36 atoms in the conventional cell
Cell: a = 9.233 Å, b = 3.030 Å, c = 13.825 Å, β = 90.14 °
Fe ×1 at 0.0003 0.5000 0.9992; neighbours 6 O at 1.98–2.00 Å
Fe ×1 at 0.9868 0.5000 0.6734; neighbours 2 O at 1.87 Å, 4 F at 1.97–2.10 Å
Fe ×1 at 0.9918 0.5000 0.3288; neighbours 1 O at 1.80 Å, 5 F at 1.99–2.02 Å
Fe ×1 at 0.7718 0.0000 0.8392; neighbours 3 O at 1.86–1.95 Å, 3 F at 2.05–2.14 Å
Fe ×1 at 0.7209 0.0000 0.4973; neighbours 3 O at 1.86–1.89 Å, 3 F at 2.11–2.16 Å
Fe ×1 at 0.7736 0.0000 0.1641; neighbours 3 O at 1.80–1.96 Å, 3 F at 2.06–2.14 Å
Fe ×1 at 0.5013 0.5000 0.6587; neighbours 3 O at 1.91 Å, 3 F at 2.03–2.06 Å
Fe ×1 at 0.4852 0.5000 0.0016; neighbours 3 O at 1.88–1.89 Å, 3 F at 2.08 Å
Fe ×1 at 0.4928 0.5000 0.3413; neighbours 3 O at 1.91 Å, 3 F at 2.02–2.09 Å
Fe ×1 at 0.2527 0.0000 0.8514; neighbours 3 O at 1.82–1.90 Å, 3 F at 2.12–2.16 Å
Fe ×1 at 0.2708 0.0000 0.5034; neighbours 3 O at 1.89 Å, 3 F at 2.09–2.14 Å
Fe ×1 at 0.2474 0.0000 0.1472; neighbours 3 O at 1.86 Å, 3 F at 2.13–2.21 Å
O ×1 at 0.8979 0.0000 0.7264; neighbours 3 Fe at 1.87–1.95 Å
O ×1 at 0.9007 0.0000 0.0655; neighbours 3 Fe at 1.80–2.00 Å
O ×1 at 0.8490 0.5000 0.8973; neighbours 3 Fe at 1.86–1.98 Å
O ×1 at 0.8503 0.5000 0.2385; neighbours 3 Fe at 1.80–1.96 Å
O ×1 at 0.6542 0.5000 0.4288; neighbours 3 Fe at 1.89–1.92 Å
O ×1 at 0.5992 0.0000 0.6046; neighbours 3 Fe at 1.86–1.92 Å
O ×1 at 0.4099 0.0000 0.0665; neighbours 3 Fe at 1.87–1.89 Å
O ×1 at 0.3974 0.0000 0.3964; neighbours 3 Fe at 1.89–1.91 Å
O ×1 at 0.3564 0.5000 0.8962; neighbours 3 Fe at 1.88–1.90 Å
O ×1 at 0.3437 0.5000 0.5687; neighbours 3 Fe at 1.89–1.91 Å
O ×1 at 0.1484 0.5000 0.1050; neighbours 3 Fe at 1.86–2.00 Å
O ×1 at 0.0987 0.0000 0.9333; neighbours 3 Fe at 1.82–1.99 Å
F ×1 at 0.9084 0.0000 0.4046; neighbours 3 Fe at 2.00–2.16 Å
F ×1 at 0.8516 0.5000 0.5589; neighbours 3 Fe at 2.01–2.11 Å
F ×1 at 0.6433 0.5000 0.7713; neighbours 3 Fe at 2.03–2.14 Å
F ×1 at 0.6531 0.5000 0.1022; neighbours 3 Fe at 2.06–2.08 Å
F ×1 at 0.6042 0.0000 0.9360; neighbours 3 Fe at 2.05–2.08 Å
F ×1 at 0.5941 0.0000 0.2619; neighbours 3 Fe at 2.09–2.14 Å
F ×1 at 0.3989 0.0000 0.7331; neighbours 3 Fe at 2.06–2.12 Å
F ×1 at 0.3471 0.5000 0.2325; neighbours 3 Fe at 2.02–2.13 Å
F ×1 at 0.1563 0.5000 0.7604; neighbours 3 Fe at 1.97–2.16 Å
F ×1 at 0.1438 0.5000 0.4345; neighbours 3 Fe at 2.02–2.14 Å
F ×1 at 0.0925 0.0000 0.5960; neighbours 3 Fe at 2.09 Å
F ×1 at 0.1054 0.0000 0.2755; neighbours 3 Fe at 1.99–2.21 Å
Volume 32.2 Å³ per formula unit, formation energy -144 kcal/mol

Fe6O5F7
Space group Pm (No. 6), 18 atoms in the conventional cell
Cell: a = 4.635 Å, b = 9.139 Å, c = 4.650 Å, β = 92.48 °
Fe ×1 at 0.0153 0.0000 0.0148; neighbours 2 O at 1.91–1.94 Å, 4 F at 2.10 Å
Fe ×2 at 0.9639 0.3410 0.9872; neighbours 2 O at 1.86–1.89 Å, 4 F at 1.98–2.05 Å
Fe ×2 at 0.5117 0.1552 0.5207; neighbours 3 O at 1.90–1.95 Å, 3 F at 2.03–2.18 Å
Fe ×1 at 0.5435 0.5000 0.4888; neighbours 3 O at 1.90 Å, 3 F at 2.09–2.18 Å
O ×1 at 0.8038 0.5000 0.1843; neighbours 3 Fe at 1.89 Å
O ×1 at 0.7098 0.0000 0.7153; neighbours 3 Fe at 1.90–1.94 Å
O ×2 at 0.6905 0.3316 0.6843; neighbours 3 Fe at 1.86–1.95 Å
O ×1 at 0.3086 0.0000 0.3177; neighbours 3 Fe at 1.91 Å
F ×2 at 0.8003 0.1758 0.2025; neighbours 3 Fe at 1.98–2.10 Å
F ×2 at 0.2952 0.3344 0.2905; neighbours 3 Fe at 2.04–2.18 Å
F ×2 at 0.1994 0.1798 0.8093; neighbours 3 Fe at 2.03–2.10 Å
F ×1 at 0.1973 0.5000 0.7901; neighbours 3 Fe at 2.05–2.18 Å
Volume 196.8 Å³ per formula unit, formation energy -886 kcal/mol

Fe5O7F3
Space group P1 (No. 1), 30 atoms in the conventional cell
Cell: a = 4.565 Å, b = 4.566 Å, c = 14.789 Å, α = 89.88 °, β = 89.89 °, γ = 89.95 °
Fe ×1 at 0.0156 0.0441 0.0070; neighbours 4 O at 1.88–1.97 Å, 2 F at 2.08–2.11 Å
Fe ×1 at 0.9722 0.9816 0.1998; neighbours 5 O at 1.84–1.86 Å, 1 F at 2.07 Å
Fe ×1 at 0.9624 0.9908 0.3933; neighbours 4 O at 1.88–1.97 Å, 2 F at 2.06–2.11 Å
Fe ×1 at 0.9908 0.0207 0.5999; neighbours 4 O at 1.87–2.00 Å, 2 F at 2.04 Å
Fe ×1 at 0.9814 0.0112 0.8004; neighbours 4 O at 1.87–2.01 Å, 2 F at 2.04 Å
Fe ×1 at 0.4926 0.5092 0.0997; neighbours 4 O at 1.88–1.99 Å, 2 F at 2.00–2.01 Å
Fe ×1 at 0.5331 0.4895 0.5067; neighbours 4 O at 1.88–1.96 Å, 2 F at 2.06–2.12 Å
Fe ×1 at 0.5075 0.5236 0.3000; neighbours 4 O at 1.87–2.00 Å, 2 F at 2.03–2.06 Å
Fe ×1 at 0.5206 0.4821 0.7001; neighbours 5 O at 1.84–1.86 Å, 1 F at 2.05 Å
Fe ×1 at 0.5117 0.4678 0.8934; neighbours 4 O at 1.88–1.96 Å, 2 F at 2.06–2.11 Å
O ×1 at 0.7998 0.2001 0.1075; neighbours 3 Fe at 1.86–1.99 Å
O ×1 at 0.7916 0.1915 0.2921; neighbours 3 Fe at 1.86–2.00 Å
O ×1 at 0.8112 0.1863 0.4984; neighbours 3 Fe at 1.87–1.92 Å
O ×1 at 0.8052 0.1972 0.7001; neighbours 3 Fe at 1.84–1.89 Å
O ×1 at 0.8177 0.1925 0.9019; neighbours 3 Fe at 1.87–1.92 Å
O ×1 at 0.6859 0.6998 0.1979; neighbours 3 Fe at 1.84–1.91 Å
O ×1 at 0.6845 0.6870 0.4017; neighbours 3 Fe at 1.87–1.92 Å
O ×1 at 0.7017 0.6913 0.6080; neighbours 3 Fe at 1.86–2.00 Å
O ×1 at 0.6962 0.6865 0.7939; neighbours 3 Fe at 1.86–1.98 Å
O ×1 at 0.3180 0.3210 0.0001; neighbours 3 Fe at 1.88–1.93 Å
O ×1 at 0.3159 0.3060 0.6062; neighbours 3 Fe at 1.86–1.98 Å
O ×1 at 0.3109 0.3003 0.7922; neighbours 3 Fe at 1.86–2.01 Å
O ×1 at 0.1861 0.8137 0.1063; neighbours 3 Fe at 1.86–1.97 Å
O ×1 at 0.1776 0.8059 0.2933; neighbours 3 Fe at 1.85–1.98 Å
F ×1 at 0.7108 0.7079 0.9981; neighbours 3 Fe at 2.01–2.11 Å
F ×1 at 0.2898 0.3038 0.2015; neighbours 3 Fe at 2.00–2.07 Å
F ×1 at 0.2957 0.2929 0.4002; neighbours 3 Fe at 2.06–2.12 Å
F ×1 at 0.1999 0.7922 0.4996; neighbours 3 Fe at 2.05–2.11 Å
F ×1 at 0.2114 0.8038 0.9007; neighbours 3 Fe at 2.05–2.11 Å
F ×1 at 0.2024 0.7998 0.7001; neighbours 3 Fe at 2.04–2.05 Å
Volume 154.1 Å³ per formula unit, formation energy -600 kcal/mol

FeOF
Space group P-1 (No. 2), 48 atoms in the conventional cell
Cell: a = 6.027 Å, b = 9.286 Å, c = 9.289 Å, α = 90.16 °, β = 90.10 °, γ = 90.00 °
Fe ×2 at 0.9835 0.7611 0.7370; neighbours 3 O at 1.86–1.91 Å, 3 F at 2.05–2.17 Å
Fe ×2 at 0.5168 0.7393 0.7635; neighbours 3 O at 1.86–1.91 Å, 3 F at 2.05–2.17 Å
Fe ×2 at 0.0014 0.7386 0.2635; neighbours 3 O at 1.85–1.93 Å, 3 F at 2.04–2.17 Å
Fe ×2 at 0.5013 0.7613 0.2365; neighbours 3 O at 1.85–1.93 Å, 3 F at 2.04–2.17 Å
Fe ×2 at 0.7332 0.4831 0.9809; neighbours 3 O at 1.86–1.92 Å, 3 F at 2.06–2.14 Å
Fe ×2 at 0.7657 0.5121 0.5118; neighbours 3 O at 1.86–1.91 Å, 3 F at 2.05–2.16 Å
Fe ×2 at 0.7343 0.9890 0.9889; neighbours 3 O at 1.86–1.91 Å, 3 F at 2.05–2.15 Å
Fe ×2 at 0.7667 0.9808 0.4831; neighbours 3 O at 1.86–1.92 Å, 3 F at 2.06–2.14 Å
O ×2 at 0.2481 0.6592 0.1605; neighbours 3 Fe at 1.86–1.93 Å
O ×2 at 0.7461 0.6535 0.6528; neighbours 3 Fe at 1.86–1.91 Å
O ×2 at 0.4961 0.5975 0.9036; neighbours 3 Fe at 1.86–1.92 Å
O ×2 at 0.0005 0.5977 0.4040; neighbours 3 Fe at 1.85–1.91 Å
O ×2 at 0.2457 0.1526 0.1520; neighbours 3 Fe at 1.86–1.91 Å
O ×2 at 0.2520 0.1610 0.6588; neighbours 3 Fe at 1.86–1.93 Å
O ×2 at 0.4996 0.0978 0.9039; neighbours 3 Fe at 1.85–1.91 Å
O ×2 at 0.9957 0.0981 0.4042; neighbours 3 Fe at 1.86–1.92 Å
F ×2 at 0.7564 0.6467 0.1433; neighbours 3 Fe at 2.04–2.14 Å
F ×2 at 0.2542 0.6525 0.6520; neighbours 3 Fe at 2.05–2.16 Å
F ×2 at 0.0044 0.5960 0.9013; neighbours 3 Fe at 2.06–2.17 Å
F ×2 at 0.5004 0.5959 0.4016; neighbours 3 Fe at 2.05–2.17 Å
F ×2 at 0.7539 0.1527 0.1521; neighbours 3 Fe at 2.05–2.15 Å
F ×2 at 0.7439 0.1441 0.6460; neighbours 3 Fe at 2.04–2.14 Å
F ×2 at 0.9998 0.0961 0.9015; neighbours 3 Fe at 2.05–2.17 Å
F ×2 at 0.5038 0.0963 0.4016; neighbours 3 Fe at 2.06–2.17 Å
Volume 32.5 Å³ per formula unit, formation energy -144 kcal/mol

Fe6O7F5
Space group Pm (No. 6), 18 atoms in the conventional cell
Cell: a = 4.619 Å, b = 8.933 Å, c = 4.628 Å, β = 93.42 °
Fe ×2 at 0.9960 0.8271 0.0150; neighbours 3 O at 1.88–1.95 Å, 3 F at 1.99–2.03 Å
Fe ×1 at 0.9484 0.5000 0.9993; neighbours 3 O at 1.85–1.89 Å, 3 F at 2.02–2.12 Å
Fe ×1 at 0.4951 0.0000 0.5090; neighbours 4 O at 1.85 Å, 2 F at 2.06–2.09 Å
Fe ×2 at 0.5348 0.6760 0.4875; neighbours 4 O at 1.91–1.98 Å, 2 F at 2.10–2.19 Å
O ×2 at 0.8052 0.3308 0.1912; neighbours 3 Fe at 1.88–1.91 Å
O ×2 at 0.6985 0.8459 0.6989; neighbours 3 Fe at 1.86–1.95 Å
O ×1 at 0.6848 0.5000 0.6810; neighbours 3 Fe at 1.85–1.92 Å
O ×2 at 0.3067 0.8440 0.3126; neighbours 3 Fe at 1.85–1.98 Å
F ×1 at 0.8065 0.0000 0.1985; neighbours 3 Fe at 1.99–2.09 Å
F ×1 at 0.2983 0.5000 0.2841; neighbours 3 Fe at 2.02–2.10 Å
F ×1 at 0.1922 0.0000 0.8193; neighbours 3 Fe at 2.03–2.06 Å
F ×2 at 0.1961 0.6661 0.7993; neighbours 3 Fe at 2.01–2.19 Å
Volume 190.6 Å³ per formula unit, formation energy -806 kcal/mol

Fe10O19F
Space group Amm2 (No. 38), 60 atoms in the conventional cell
Cell: a = 14.271 Å, b = 6.355 Å, c = 6.459 Å
Fe ×4 at 0.6069 0.0000 0.9928; neighbours 5 O at 1.89–1.95 Å, 1 F at 2.06 Å
Fe ×4 at 0.8031 0.0000 0.9980; neighbours 6 O at 1.82–1.97 Å
Fe ×2 at 0.0000 0.0000 0.9978; neighbours 6 O at 1.85–1.97 Å
Fe ×4 at 0.7024 0.0000 0.4974; neighbours 6 O at 1.83–1.99 Å
Fe ×4 at 0.0990 0.0000 0.4977; neighbours 6 O at 1.84–2.02 Å
Fe ×2 at 0.5000 0.0000 0.5263; neighbours 5 O at 1.90–1.97 Å, 1 F at 2.06 Å
O ×4 at 0.7108 0.0000 0.8038; neighbours 3 Fe at 1.82–1.98 Å
O ×4 at 0.9023 0.0000 0.8106; neighbours 3 Fe at 1.85–2.02 Å
O ×2 at 0.5000 0.0000 0.8206; neighbours 3 Fe at 1.89 Å
O ×8 at 0.6070 0.8067 0.5034; neighbours 3 Fe at 1.83–1.97 Å
O ×8 at 0.8038 0.8100 0.4969; neighbours 3 Fe at 1.84–1.97 Å
O ×4 at 0.0000 0.8097 0.4979; neighbours 3 Fe at 1.86–1.97 Å
O ×4 at 0.7088 0.0000 0.1898; neighbours 3 Fe at 1.83–1.99 Å
O ×4 at 0.0978 0.0000 0.1851; neighbours 3 Fe at 1.85–2.02 Å
F ×2 at 0.5000 0.0000 0.2075; neighbours 3 Fe at 2.06 Å
Volume 292.9 Å³ per formula unit, formation energy -931 kcal/mol

Fe3O5F
Space group Cm (No. 8), 36 atoms in the conventional cell
Cell: a = 8.791 Å, b = 6.292 Å, c = 7.225 Å, β = 115.33 °
Fe ×2 at 0.3243 0.0000 0.8468; neighbours 5 O at 1.93–1.96 Å, 1 F at 2.11 Å
Fe ×2 at 0.6737 0.0000 0.6608; neighbours 5 O at 1.80–1.92 Å, 1 F at 2.07 Å
Fe ×2 at 0.3415 0.0000 0.3225; neighbours 4 O at 1.89–1.95 Å, 2 F at 2.03 Å
Fe ×2 at 0.6697 0.0000 0.1662; neighbours 6 O at 1.85–2.14 Å
Fe ×2 at 0.9946 0.0000 0.5076; neighbours 5 O at 1.85–1.91 Å, 1 F at 2.09 Å
Fe ×2 at 0.9985 0.0000 0.9891; neighbours 5 O at 1.84–1.93 Å, 1 F at 2.05 Å
O ×4 at 0.6564 0.3043 0.6608; neighbours 3 Fe at 1.85–1.95 Å
O ×4 at 0.3357 0.3101 0.3305; neighbours 3 Fe at 1.87–1.95 Å
O ×2 at 0.7747 0.0000 0.9485; neighbours 3 Fe at 1.86–2.14 Å
O ×2 at 0.2207 0.0000 0.0338; neighbours 3 Fe at 1.84–1.93 Å
O ×2 at 0.5742 0.0000 0.3849; neighbours 3 Fe at 1.80–2.08 Å
O ×2 at 0.8969 0.0000 0.6989; neighbours 3 Fe at 1.86–1.91 Å
O ×4 at 0.5065 0.1937 0.0114; neighbours 3 Fe at 1.85–1.96 Å
F ×2 at 0.1045 0.0000 0.3023; neighbours 3 Fe at 2.03–2.09 Å
F ×2 at 0.4294 0.0000 0.6331; neighbours 3 Fe at 2.04–2.11 Å
Volume 90.3 Å³ per formula unit, formation energy -315 kcal/mol